Polymorphs of RbAlH4 (computed, ±7 meV/atom)

A) P2_1/m, 98.1 Å³ per formula unit, energy above the lowest 6 meV/atom
   Rb: 13 H at 2.77–3.67 Å
   Al: 4 H at 1.61–1.62 Å
   H: 1 Al at 1.62 Å, 3 Rb at 2.87–3.17 Å
   H: 1 Al at 1.62 Å, 3 Rb at 2.91–3.02 Å
   H: 1 Al at 1.61 Å, 4 Rb at 2.77–3.67 Å
B) Pnma, 98.2 Å³ per formula unit, energy above the lowest 0 meV/atom
   Rb: 12 H at 2.81–3.55 Å
   Al: 4 H at 1.62 Å
   H: 1 Al at 1.62 Å, 3 Rb at 2.86–3.05 Å
   H: 1 Al at 1.62 Å, 3 Rb at 2.86–3.19 Å
   H: 1 Al at 1.62 Å, 3 Rb at 2.81–3.55 Å